Relaxed crystal structures (calculated, from a machine-learned potential, ±0.07 eV per atom)

### BaC4O4
Space group I4/mcm (No. 140), 36 atoms in the conventional cell
Cell: a = 6.306 Å, c = 12.406 Å
Ba ×4; neighbours 8 O at 2.74 Å
C ×16; neighbours 1 O at 1.25 Å, 2 C at 1.46 Å
O ×16; neighbours 1 C at 1.25 Å, 2 Ba at 2.74 Å
Volume 123.4 Å³ per formula unit, formation energy -11.85 eV per formula unit

---

### ThSb
Space group Fm-3m (No. 225), 8 atoms in the conventional cell
Cell: a = 6.295 Å
Th ×4; neighbours 6 Sb at 3.15 Å, 12 Th at 4.45 Å
Sb ×4; neighbours 6 Th at 3.15 Å
Volume 62.4 Å³ per formula unit, formation energy -2.21 eV per formula unit
Same arrangement of atoms: NdP, SnC, AgC, KGe

---

### Nd2Fe
Space group R-3m (No. 166), 18 atoms in the conventional cell
Cell: a = 5.182 Å, c = 19.835 Å
Nd ×3; neighbours 6 Fe at 3.06 Å, 14 Nd at 3.51–4.77 Å
Nd ×3; neighbours 2 Fe at 2.64 Å, 12 Nd at 3.33–4.46 Å
Nd ×6; neighbours 4 Fe at 2.50–3.22 Å, 13 Nd at 3.33–4.77 Å
Fe ×6; neighbours 8 Nd at 2.50–3.22 Å, 3 Fe at 3.27 Å
Volume 76.9 Å³ per formula unit, formation energy 0.86 eV per formula unit